Crystal structure (computed, from a machine-learned potential, ±0.03 eV/atom)

### BaZnSm2O5
Space group Pnma (No. 62), 36 atoms in the conventional cell
Cell: a = 12.515 Å, b = 5.778 Å, c = 7.162 Å
Ba ×4 at 0.0990 0.7500 0.0774; neighbours 11 O at 2.69–3.30 Å
Sm ×4 at 0.0743 0.2500 0.3975; neighbours 7 O at 2.33–2.41 Å
Sm ×4 at 0.2077 0.7500 0.6196; neighbours 7 O at 2.34–2.45 Å
Zn ×4 at 0.1500 0.2500 0.8090; neighbours 5 O at 1.97–2.14 Å
O ×4 at 0.5991 0.2500 0.4307; neighbours 1 Zn at 1.97 Å, 2 Sm at 2.37–2.45 Å, 3 Ba at 2.69–2.89 Å
O ×8 at 0.2754 0.0043 0.8542; neighbours 1 Zn at 2.14 Å, 3 Sm at 2.38–2.41 Å, 2 Ba at 2.90–3.10 Å
O ×8 at 0.0651 0.4944 0.6692; neighbours 1 Zn at 2.03 Å, 3 Sm at 2.33–2.41 Å, 2 Ba at 3.08–3.30 Å
Volume 129.5 Å³ per formula unit, formation energy -3.174 eV/atom

* * *

Polymorphs of SmZrF7 (±6 kJ/mol)

1) P2_1, 144.5 Å³ per formula unit, energy above the lowest 4.8 kJ/mol
   Sm: 8 F at 2.23–2.41 Å
   Zr: 6 F at 2.00–2.02 Å
   F: 1 to 2 Sm at 2.23–2.41 Å, 0 to 1 Zr at 2.00–2.02 Å

2) P2_1/c, 141.1 Å³ per formula unit, energy above the lowest 0.0 kJ/mol
   Sm: 8 F at 2.24–2.39 Å
   Zr: 6 F at 2.00 Å
   F: 0 to 1 Zr at 2.00 Å, 1 to 2 Sm at 2.24–2.39 Å

* * *

Polymorphs of Sm2Zr2O7 (±1.7 kcal/mol)

1) P2_1/c, 150.9 Å³ per formula unit, relative energy 27.2 kcal/mol; a = 7.233 Å, b = 6.766 Å, c = 12.788 Å, β = 105.3 °
   Sm: 7 O at 2.29–3.17 Å
   Zr: 6 O at 1.98–2.29 Å
   O: 1 to 3 Zr at 1.98–2.29 Å, 1 to 3 Sm at 2.29–3.17 Å
2) Pmma, 144.1 Å³ per formula unit, relative energy 50.6 kcal/mol; a = 7.457 Å, b = 3.608 Å, c = 10.707 Å
   Sm: 6 O at 2.22–2.33 Å
   Zr: 8 O at 2.14–2.51 Å
   O: 1 to 4 Zr at 2.14–2.51 Å, 0 to 3 Sm at 2.22–2.33 Å
3) Fd-3m, 147.5 Å³ per formula unit, relative energy 0.0 kcal/mol; a = 10.567 Å
   Sm: 8 O at 2.29–2.54 Å
   Zr: 6 O at 2.08 Å
   O: 2 to 4 Sm at 2.29–2.54 Å, 0 to 2 Zr at 2.08 Å

* * *

Crystal structures (±5 kJ/mol per atom)

### Sm3Zr
Space group I4/mmm (No. 139), 8 atoms in the conventional cell
Cell: a = 4.893 Å, c = 9.705 Å
Sm ×4; neighbours 14 Sm at 3.45–4.89 Å, 4 Zr at 3.45 Å
Sm ×2; neighbours 12 Sm at 3.45–4.89 Å, 4 Zr at 3.46 Å
Zr ×2; neighbours 12 Sm at 3.45 Å
Volume 116.2 Å³ per formula unit, formation energy 49 kJ/mol

### Sn
Space group Fm-3m (No. 225), 4 atoms in the conventional cell
Cell: a = 4.724 Å
Sn ×4; neighbours 12 Sn at 3.34 Å
Volume 26.4 Å³ per formula unit, formation energy 8 kJ/mol

### Sn
Space group I4/mmm (No. 139), 2 atoms in the conventional cell
Cell: a = 3.928 Å, c = 3.383 Å
Sn ×2; neighbours 10 Sn at 3.25–3.38 Å
Volume 26.1 Å³ per formula unit, formation energy 7 kJ/mol

### Sn
Space group I4_1/amd (No. 141), 4 atoms in the conventional cell
Cell: a = 5.806 Å, c = 3.155 Å
Sn ×4; neighbours 6 Sn at 3.01–3.16 Å
Volume 26.6 Å³ per formula unit, formation energy 3 kJ/mol

### Sr2Sn
Space group Pnma (No. 62), 12 atoms in the conventional cell
Cell: a = 8.361 Å, b = 5.325 Å, c = 10.038 Å
Sr ×4; neighbours 5 Sn at 3.48–3.90 Å, 10 Sr at 3.92–4.52 Å
Sr ×4; neighbours 4 Sn at 3.30–3.40 Å, 8 Sr at 3.92–4.09 Å
Sn ×4; neighbours 9 Sr at 3.30–3.90 Å
Volume 111.7 Å³ per formula unit, formation energy -208 kJ/mol

### Sr5Sn3
Space group I4/mcm (No. 140), 32 atoms in the conventional cell
Cell: a = 8.531 Å, c = 16.186 Å
Sr ×16; neighbours 5 Sn at 3.35–3.60 Å, 11 Sr at 3.89–4.64 Å
Sr ×4; neighbours 6 Sn at 3.40–4.05 Å, 8 Sr at 3.89 Å
Sn ×8; neighbours 1 Sn at 2.90 Å, 8 Sr at 3.35–3.45 Å
Sn ×4; neighbours 10 Sr at 3.60–4.05 Å
Volume 294.5 Å³ per formula unit, formation energy -564 kJ/mol

* * *

Z3Sn, Z = Hf, Re, Ir and Hg, space group P6_3/mmc (No. 194) (±1.2 kcal/mol per atom)

- Hf3Sn: a 6.219 Å, c 5.062 Å, volume per formula unit 84.8 Å³, formation energy -30 kcal/mol
- Re3Sn: a 5.643 Å, c 4.558 Å, volume per formula unit 62.9 Å³, formation energy 46 kcal/mol
- Ir3Sn: a 5.610 Å, c 4.482 Å, volume per formula unit 61.1 Å³, formation energy 3 kcal/mol
- Hg3Sn: a 6.344 Å, c 5.421 Å, volume per formula unit 94.5 Å³, formation energy 5 kcal/mol

* * *

Distance from A to its nearest neighbours in Å of AXSn, P6_3mc

| A \ X | Cu | Ag | Au |
| --- | --- | --- | --- |
| Ce |  | 3.17 | 3.11 |
| Pr |  | 3.13 | 3.08 |
| Nd | 3.02 | 3.12 | 3.06 |
| Sm | 2.98 |  | 3.04 |
| Gd | 2.94 |  | 3.00 |
| Tb | 2.93 | 3.05 | 2.99 |
| Dy | 2.91 | 3.04 | 2.98 |
| Ho | 2.90 | 3.02 | 2.96 |
| Er | 2.88 | 3.01 | 2.95 |
| Tm | 2.88 | 3.00 | 2.95 |
| Lu | 2.85 | 2.98 | 2.91 |